Crystal structures (calculated, machine-learned potential, ±0.03 eV per atom)

MgMn3TiO8
Space group C2/m (No. 12), 26 atoms in the conventional cell
Cell: a = 10.104 Å, b = 5.805 Å, c = 6.151 Å, β = 124.14 °
Mg ×2 at 0.5000 0.5000 0.0000; neighbours 6 O at 2.06 Å
Ti ×2 at 0.5000 0.0000 0.0000; neighbours 6 O at 1.94–1.98 Å
Mn ×4 at 0.2500 0.7500 0.0000; neighbours 6 O at 1.90–1.93 Å
Mn ×2 at 0.5000 0.0000 0.5000; neighbours 6 O at 2.17–2.21 Å
O ×8 at 0.4770 0.7635 0.2000; neighbours 2 Mn at 1.90–2.21 Å, 1 Ti at 1.94 Å, 1 Mg at 2.06 Å
O ×4 at 0.2635 0.0000 0.8062; neighbours 2 Mn at 1.93 Å, 1 Ti at 1.98 Å
O ×4 at 0.2457 0.0000 0.1973; neighbours 3 Mn at 1.91–2.17 Å, 1 Mg at 2.06 Å
Volume 149.3 Å³ per formula unit, formation energy -30.71 eV per formula unit

Tl2MgMn2O6
Space group R3 (No. 146), 33 atoms in the conventional cell
Cell: a = 5.063 Å, c = 22.175 Å
Mg ×3 at 0.0000 0.0000 0.7723; neighbours 3 O at 1.99 Å
Mn ×3 at 0.6667 0.3333 0.9916; neighbours 6 O at 1.85–1.97 Å
Mn ×3 at 0.6667 0.3333 0.6660; neighbours 6 O at 1.89–1.93 Å
Tl ×3 at 0.0000 0.0000 0.8953; neighbours 3 O at 2.27 Å
Tl ×3 at 0.3333 0.6667 0.7706; neighbours 3 O at 2.33 Å
O ×9 at 0.6204 0.9925 0.9511; neighbours 2 Mn at 1.85–1.89 Å, 1 Tl at 2.27 Å
O ×9 at 0.3232 0.0510 0.7144; neighbours 2 Mn at 1.93–1.97 Å, 1 Mg at 1.99 Å, 1 Tl at 2.33 Å
Volume 164.1 Å³ per formula unit, formation energy -16.80 eV per formula unit

MgMn3VO8
Space group C2 (No. 5), 26 atoms in the conventional cell
Cell: a = 9.841 Å, b = 5.685 Å, c = 6.851 Å, β = 131.63 °
Mg ×2 at 0.5000 0.2406 0.0000; neighbours 6 O at 2.08–2.13 Å
Mn ×4 at 0.2295 0.2441 0.9977; neighbours 6 O at 1.86–1.95 Å
Mn ×2 at 0.5000 0.9935 0.5000; neighbours 6 O at 1.92–2.21 Å, 1 V at 2.80 Å
V ×2 at 0.5000 0.5006 0.5000; neighbours 6 O at 1.93–2.09 Å, 1 Mn at 2.80 Å
O ×4 at 0.2899 0.4752 0.8599; neighbours 3 Mn at 1.89–2.21 Å, 1 Mg at 2.08 Å
O ×4 at 0.5100 0.7484 0.3172; neighbours 2 Mn at 1.86–1.92 Å, 1 V at 1.93 Å
O ×4 at 0.2754 0.0119 0.8391; neighbours 2 Mn at 1.91–1.94 Å, 1 V at 2.09 Å, 1 Mg at 2.13 Å
O ×4 at 0.4907 0.2396 0.2991; neighbours 2 Mn at 1.92–1.95 Å, 1 V at 1.98 Å, 1 Mg at 2.11 Å
Volume 143.2 Å³ per formula unit, formation energy -28.34 eV per formula unit

MgMn3V2O10
Space group P1 (No. 1), 16 atoms in the conventional cell
Cell: a = 4.984 Å, b = 5.137 Å, c = 7.458 Å, α = 76.62 °, β = 75.85 °, γ = 81.09 °
Mg ×1 at 0.4964 0.2590 0.5803; neighbours 6 O at 2.02–2.23 Å
Mn ×1 at 0.4939 0.0019 0.9967; neighbours 6 O at 1.90–2.23 Å
Mn ×1 at 0.9680 0.3075 0.9014; neighbours 6 O at 1.89–2.30 Å, 1 Mn at 2.82 Å
Mn ×1 at 0.9848 0.6842 0.1181; neighbours 6 O at 1.89–2.64 Å, 1 Mn at 2.82 Å
V ×1 at 0.0442 0.8660 0.6806; neighbours 6 O at 1.66–2.19 Å, 1 V at 2.70 Å
V ×1 at 0.9893 0.1081 0.3280; neighbours 6 O at 1.73–2.16 Å, 1 V at 2.70 Å
O ×1 at 0.2441 0.0186 0.8256; neighbours 3 Mn at 1.95–2.64 Å, 1 V at 1.98 Å, 1 Mg at 2.18 Å
O ×1 at 0.8005 0.6651 0.9197; neighbours 3 Mn at 1.92–2.21 Å, 1 V at 2.05 Å
O ×1 at 0.7862 0.9010 0.5136; neighbours 2 V at 1.74–1.96 Å, 1 Mg at 2.23 Å
O ×1 at 0.2413 0.8286 0.2083; neighbours 2 Mn at 1.89 Å, 1 V at 1.98 Å
O ×1 at 0.2358 0.5773 0.6533; neighbours 1 V at 1.66 Å, 1 Mg at 2.02 Å, 1 Mn at 2.30 Å
O ×1 at 0.7730 0.4033 0.3404; neighbours 1 V at 1.73 Å, 1 Mg at 2.04 Å, 1 Mn at 2.11 Å
O ×1 at 0.7375 0.1882 0.7758; neighbours 2 Mn at 1.89–1.94 Å, 1 Mg at 2.04 Å, 1 V at 2.19 Å
O ×1 at 0.2213 0.1289 0.4664; neighbours 2 V at 1.76–1.96 Å, 1 Mg at 2.04 Å
O ×1 at 0.1856 0.3454 0.0711; neighbours 3 Mn at 1.91–2.23 Å, 1 V at 2.12 Å
O ×1 at 0.7694 0.0170 0.1373; neighbours 3 Mn at 1.89–2.17 Å, 1 V at 2.16 Å
Volume 179.1 Å³ per formula unit, formation energy -36.42 eV per formula unit

MgMn3V2O10
Space group P1 (No. 1), 16 atoms in the conventional cell
Cell: a = 5.034 Å, b = 5.171 Å, c = 7.689 Å, α = 70.67 °, β = 74.67 °, γ = 76.64 °
Mg ×1 at 0.5349 0.6330 0.5879; neighbours 4 O at 1.93–1.99 Å
Mn ×1 at 0.0031 0.4929 0.0017; neighbours 6 O at 1.89–2.27 Å
Mn ×1 at 0.6965 0.0095 0.1008; neighbours 6 O at 1.90–2.21 Å
Mn ×1 at 0.3124 0.9733 0.9003; neighbours 6 O at 1.90–2.23 Å
V ×1 at 0.0984 0.9518 0.3179; neighbours 6 O at 1.71–2.18 Å, 1 V at 2.77 Å
V ×1 at 0.9060 0.0529 0.6657; neighbours 6 O at 1.65–2.30 Å, 1 V at 2.77 Å
O ×1 at 0.0259 0.7663 0.1597; neighbours 3 Mn at 1.90–2.23 Å, 1 V at 1.92 Å
O ×1 at 0.3230 0.1988 0.0547; neighbours 3 Mn at 1.94–1.97 Å, 1 V at 2.18 Å
O ×1 at 0.1036 0.2162 0.4694; neighbours 2 V at 1.65–2.08 Å
O ×1 at 0.2216 0.7419 0.7826; neighbours 2 Mn at 1.91–1.99 Å, 1 Mg at 1.99 Å, 1 V at 2.13 Å
O ×1 at 0.4278 0.7912 0.3448; neighbours 1 V at 1.71 Å, 1 Mg at 1.94 Å, 1 Mn at 2.14 Å
O ×1 at 0.5744 0.2326 0.6664; neighbours 1 V at 1.71 Å, 1 Mg at 1.93 Å, 1 Mn at 2.18 Å
O ×1 at 0.8046 0.2431 0.2060; neighbours 2 Mn at 1.89 Å, 1 V at 2.00 Å
O ×1 at 0.8701 0.7949 0.5503; neighbours 2 V at 1.89 Å, 1 Mg at 1.97 Å
O ×1 at 0.6812 0.7827 0.9439; neighbours 3 Mn at 1.95–1.97 Å, 1 V at 2.30 Å
O ×1 at 0.9789 0.2057 0.8395; neighbours 3 Mn at 1.90–2.27 Å, 1 V at 1.91 Å
Volume 179.9 Å³ per formula unit, formation energy -36.34 eV per formula unit

MgMnV4O12
Space group P1 (No. 1), 18 atoms in the conventional cell
Cell: a = 5.003 Å, b = 5.392 Å, c = 7.042 Å, α = 96.14 °, β = 91.17 °, γ = 90.20 °
Mg ×1 at 0.0120 0.5770 0.2150; neighbours 6 O at 1.99–2.14 Å
Mn ×1 at 0.9970 0.6052 0.7027; neighbours 6 O at 1.87–1.93 Å, 2 V at 2.78–2.83 Å
V ×1 at 0.0282 0.0212 0.0068; neighbours 6 O at 1.62–2.34 Å
V ×1 at 0.4756 0.4826 0.5086; neighbours 6 O at 1.73–2.11 Å, 1 Mn at 2.83 Å
V ×1 at 0.9714 0.0178 0.4983; neighbours 6 O at 1.62–2.26 Å, 1 Mn at 2.78 Å
V ×1 at 0.5192 0.4990 0.0044; neighbours 6 O at 1.64–2.15 Å
O ×1 at 0.2868 0.7569 0.5965; neighbours 2 V at 1.82–2.26 Å, 1 Mn at 1.87 Å
O ×1 at 0.1080 0.9511 0.2710; neighbours 2 V at 1.76–1.97 Å, 1 Mg at 2.07 Å
O ×1 at 0.3100 0.1486 0.9605; neighbours 2 V at 1.62–2.15 Å
O ×1 at 0.1588 0.2984 0.5964; neighbours 2 V at 1.84–2.01 Å, 1 Mn at 1.93 Å
O ×1 at 0.8284 0.2730 0.0732; neighbours 2 V at 1.72–2.05 Å, 1 Mg at 2.03 Å
O ×1 at 0.3809 0.4602 0.2690; neighbours 2 V at 1.73–2.03 Å, 1 Mg at 1.99 Å
O ×1 at 0.6588 0.4615 0.7530; neighbours 2 V at 1.91–1.95 Å, 1 Mn at 1.91 Å
O ×1 at 0.1660 0.6389 0.9501; neighbours 1 Mn at 1.91 Å, 2 V at 1.97–2.18 Å, 1 Mg at 2.09 Å
O ×1 at 0.8241 0.6515 0.4651; neighbours 1 Mn at 1.91 Å, 2 V at 2.01–2.09 Å, 1 Mg at 2.02 Å
O ×1 at 0.6866 0.7537 0.0814; neighbours 2 V at 1.64–2.34 Å, 1 Mg at 2.14 Å
O ×1 at 0.8851 0.9346 0.7658; neighbours 2 V at 1.84–2.04 Å, 1 Mn at 1.87 Å
O ×1 at 0.6910 0.1478 0.4500; neighbours 2 V at 1.62–2.11 Å
Volume 188.8 Å³ per formula unit, formation energy -42.25 eV per formula unit